Relaxed crystal structures (calculated, ±0.05 eV per atom)

### CsRu2C8Cl2O8
Space group P4_2/n (No. 86), 84 atoms in the conventional cell
Cell: a = 12.829 Å, c = 9.230 Å
Cs ×4; neighbours 6 O at 3.05–4.06 Å, 4 Cl at 3.35–3.54 Å
Ru ×8; neighbours 4 O at 2.01–2.04 Å, 1 Ru at 2.30 Å, 1 Cl at 2.50 Å
C ×8; neighbours 2 O at 1.25–1.28 Å, 1 C at 1.44 Å
C ×8; neighbours 2 O at 1.26–1.27 Å, 1 C at 1.44 Å
C ×8; neighbours 2 C at 1.21–1.44 Å
C ×8; neighbours 2 C at 1.21–1.44 Å
Cl ×8; neighbours 1 Ru at 2.50 Å, 2 Cs at 3.35–3.54 Å
O ×8; neighbours 1 C at 1.25 Å, 1 Ru at 2.04 Å
O ×8; neighbours 1 C at 1.28 Å, 1 Ru at 2.02 Å, 2 Cs at 3.05–4.06 Å
O ×8; neighbours 1 C at 1.26 Å, 1 Ru at 2.04 Å
O ×8; neighbours 1 C at 1.27 Å, 1 Ru at 2.01 Å, 1 Cs at 3.58 Å
Volume 379.8 Å³ per formula unit, formation energy -13.45 eV per formula unit

### CsC6SbCl5
Space group Pmmn (No. 59), 26 atoms in the conventional cell
Cell: a = 7.072 Å, b = 7.146 Å, c = 12.521 Å
Cs ×2; neighbours 12 Cl at 3.54–3.58 Å
Sb ×2; neighbours 1 C at 2.10 Å, 5 Cl at 2.39–2.44 Å
C ×2; neighbours 2 C at 1.38 Å, 1 Sb at 2.10 Å
C ×4; neighbours 2 C at 1.33–1.38 Å
C ×4; neighbours 2 C at 1.33 Å
C ×2; neighbours 2 C at 1.34 Å
Cl ×2; neighbours 1 Sb at 2.44 Å, 4 Cs at 3.54–3.58 Å
Cl ×8; neighbours 1 Sb at 2.39 Å, 2 Cs at 3.56 Å
Volume 316.4 Å³ per formula unit, formation energy 2.25 eV per formula unit

### Cs4Sc6CCl13
Space group I4_1/amd (No. 141), 96 atoms in the conventional cell
Cell: a = 15.128 Å, c = 10.242 Å
Cs ×16; neighbours 10 Cl at 3.37–3.73 Å
Sc ×16; neighbours 1 C at 2.23 Å, 5 Cl at 2.57–2.78 Å
Sc ×8; neighbours 1 C at 2.23 Å, 5 Cl at 2.58–2.89 Å
C ×4; neighbours 6 Sc at 2.23 Å
Cl ×16; neighbours 2 Sc at 2.58–2.60 Å, 4 Cs at 3.50–3.54 Å
Cl ×16; neighbours 2 Sc at 2.57 Å, 3 Cs at 3.68–3.73 Å
Cl ×16; neighbours 3 Sc at 2.58–2.78 Å, 2 Cs at 3.49 Å
Cl ×4; neighbours 2 Sc at 2.89 Å, 4 Cs at 3.37 Å
Volume 586.0 Å³ per formula unit, formation energy -52.24 eV per formula unit

### CuH2CN2Cl
Space group Pna2_1 (No. 33), 84 atoms in the conventional cell
Cell: a = 17.563 Å, b = 3.639 Å, c = 15.968 Å
Cu ×4; neighbours 1 N at 2.01 Å, 3 Cl at 2.30–2.47 Å
Cu ×4; neighbours 1 N at 1.98 Å, 2 Cl at 2.26–2.31 Å
Cu ×4; neighbours 1 N at 2.03 Å, 3 Cl at 2.29–2.49 Å
H ×4; neighbours 1 N at 1.01 Å
H ×4; neighbours 1 N at 1.01 Å
H ×4; neighbours 1 N at 1.01 Å
H ×4; neighbours 1 N at 1.01 Å
H ×4; neighbours 1 N at 1.01 Å
H ×4; neighbours 1 N at 1.01 Å
C ×4; neighbours 3 N at 1.33–1.35 Å
C ×4; neighbours 3 N at 1.32–1.35 Å
C ×4; neighbours 3 N at 1.32–1.35 Å
N ×4; neighbours 2 C at 1.35 Å, 1 Cu at 2.01 Å
N ×4; neighbours 2 H at 1.01 Å, 1 C at 1.32 Å
N ×4; neighbours 2 C at 1.35 Å, 1 Cu at 2.03 Å
N ×4; neighbours 2 H at 1.01 Å, 1 C at 1.33 Å
N ×4; neighbours 2 C at 1.35 Å, 1 Cu at 1.98 Å
N ×4; neighbours 2 H at 1.01 Å, 1 C at 1.32 Å
Cl ×4; neighbours 3 Cu at 2.30–2.49 Å
Cl ×4; neighbours 2 Cu at 2.26–2.29 Å
Cl ×4; neighbours 3 Cu at 2.31–2.47 Å
Volume 85.0 Å³ per formula unit, formation energy -2.22 eV per formula unit

### CuH2CN2Cl
Space group P1 (No. 1), 28 atoms in the conventional cell
Cell: a = 3.577 Å, b = 8.669 Å, c = 12.490 Å, α = 94.53 °, β = 95.47 °, γ = 101.82 °
Cu ×1; neighbours 1 C at 1.86 Å, 3 Cl at 2.35–2.54 Å
Cu ×1; neighbours 1 C at 1.87 Å, 3 Cl at 2.34–2.46 Å
Cu ×1; neighbours 1 C at 1.86 Å, 3 Cl at 2.36–2.50 Å
Cu ×1; neighbours 1 C at 1.87 Å, 3 Cl at 2.33–2.47 Å
H ×1; neighbours 1 N at 1.02 Å
H ×1; neighbours 1 N at 1.02 Å
H ×1; neighbours 1 N at 1.02 Å
H ×1; neighbours 1 N at 1.02 Å
H ×1; neighbours 1 N at 1.02 Å
H ×1; neighbours 1 N at 1.02 Å
H ×1; neighbours 1 N at 1.02 Å
H ×1; neighbours 1 N at 1.02 Å
C ×1; neighbours 1 N at 1.16 Å, 1 Cu at 1.86 Å
C ×1; neighbours 1 N at 1.16 Å, 1 Cu at 1.87 Å
C ×1; neighbours 1 N at 1.16 Å, 1 Cu at 1.86 Å
C ×1; neighbours 1 N at 1.16 Å, 1 Cu at 1.87 Å
N ×1; neighbours 1 C at 1.16 Å, 1 N at 1.35 Å
N ×1; neighbours 1 C at 1.16 Å, 1 N at 1.35 Å
N ×1; neighbours 1 C at 1.16 Å, 1 N at 1.34 Å
N ×1; neighbours 1 C at 1.16 Å, 1 N at 1.35 Å
N ×1; neighbours 2 H at 1.02 Å, 1 N at 1.35 Å
N ×1; neighbours 2 H at 1.02 Å, 1 N at 1.35 Å
N ×1; neighbours 2 H at 1.02 Å, 1 N at 1.34 Å
N ×1; neighbours 2 H at 1.02 Å, 1 N at 1.35 Å
Cl ×1; neighbours 3 Cu at 2.35–2.50 Å
Cl ×1; neighbours 3 Cu at 2.33–2.46 Å
Cl ×1; neighbours 3 Cu at 2.39–2.54 Å
Cl ×1; neighbours 3 Cu at 2.34–2.47 Å
Volume 93.8 Å³ per formula unit, formation energy 0.44 eV per formula unit

### CuH10C2N2Cl4
Space group P2_1/c (No. 14), 38 atoms in the conventional cell
Cell: a = 8.035 Å, b = 7.361 Å, c = 7.077 Å, β = 91.88 °
Cu ×2; neighbours 6 Cl at 2.28–2.87 Å
H ×4; neighbours 1 N at 1.03 Å
H ×4; neighbours 1 N at 1.03 Å
H ×4; neighbours 1 N at 1.03 Å
H ×4; neighbours 1 C at 1.09 Å
H ×4; neighbours 1 C at 1.09 Å
C ×4; neighbours 2 H at 1.09 Å, 1 N at 1.48 Å, 1 C at 1.52 Å
N ×4; neighbours 3 H at 1.03 Å, 1 C at 1.48 Å
Cl ×4; neighbours 1 Cu at 2.30 Å
Cl ×4; neighbours 2 Cu at 2.28–2.87 Å
Volume 209.2 Å³ per formula unit, formation energy -9.81 eV per formula unit